Median bond lengths in relaxed crystals (calculated, from a machine-learned potential)

| bond | neighbours | average length, median (Å) | average length, middle 80% (Å) | crystals | example |
| --- | --- | --- | --- | --- | --- |
| Ta–Se | 4 | 2.40 | 2.40–2.63 | 11 | K2CuTaSe4 |
| Ta–Se | 6 | 2.59 | 2.57–2.64 | 48 | TaSe2 |
| Ta–Se | 7 | 2.62 | 2.59–2.66 | 4 | Tl4Ta2Se11 |
| Ta–Se | 8 | 2.66 | 2.62–2.68 | 7 | NiTa2Se7 |

bond,neighbours,"average length, median (Å)","average length, middle 80% (Å)",crystals,example
Tb–F,6,2.19,2.08–2.30,7,Rb2NaTbF6
Tb–F,8,2.18,2.17–2.30,21,BaTbF6
Tb–F,9,2.27,2.24–2.39,4,Rb2Tb3AlF16

| bond | neighbours | average length, median (Å) | average length, middle 80% (Å) | crystals | example |
| --- | --- | --- | --- | --- | --- |
| Tb(IV)–F | 8 | 2.18 | 2.16–2.19 | 12 | BaTbF6 |

| bond | neighbours | average length, median (Å) | average length, middle 80% (Å) | crystals | example |
| --- | --- | --- | --- | --- | --- |
| Th–Br | 5 | 2.94 | 2.93–2.95 | 5 | Th2Br5 |